# Polymorphs of Nd2Fe14B (calculated, ±7 meV/atom)

a) P2_1/c, 231.8 Å³ per formula unit, energy above the lowest 193 meV/atom; a = 8.194 Å, b = 9.038 Å, c = 14.713 Å, β = 121.7 °
   Nd: 16 to 18 Fe at 2.46–4.25 Å, 1 B at 2.91–2.95 Å, 3 Nd at 3.43–4.79 Å
   Fe: 6 to 12 Fe at 2.26–3.29 Å, 2 to 4 Nd at 2.46–4.25 Å, 0 to 2 B at 2.15–2.36 Å
   B: 1 B at 1.74 Å, 6 Fe at 2.15–2.36 Å, 2 Nd at 2.91–2.95 Å

b) P4_2/mnm, 231.3 Å³ per formula unit, energy above the lowest 0 meV/atom; a = 8.735 Å, c = 12.123 Å
   Nd: 1 to 2 B at 2.88–3.23 Å, 16 Fe at 3.04–3.36 Å, 2 to 3 Nd at 3.53–3.77 Å
   Fe: 0 to 2 B at 2.08–2.10 Å, 8 to 12 Fe at 2.37–3.10 Å, 2 to 4 Nd at 3.04–3.36 Å
   B: 6 Fe at 2.08–2.10 Å, 3 Nd at 2.88–3.23 Å

# Polymorphs of NdNi4B (±4 kJ/mol)

1) P6/mmm, 76.2 Å³ per formula unit, relative energy 0.0 kJ/mol; a = 5.027 Å, c = 6.964 Å
   Nd: 12 to 18 Ni at 2.90–3.24 Å, 0 to 6 B at 2.90 Å, 2 Nd at 3.48 Å
   Ni: 7 to 9 Ni at 2.50–2.90 Å, 3 to 4 Nd at 2.90–3.24 Å, 0 to 2 B at 2.05 Å
   B: 6 Ni at 2.05 Å, 3 Nd at 2.90 Å

2) Imma, 76.0 Å³ per formula unit, relative energy 1.0 kJ/mol; a = 5.030 Å, b = 6.943 Å, c = 26.117 Å
   Nd: 12 to 18 Ni at 2.73–3.35 Å, 2 to 6 Nd at 3.47–4.92 Å, 0 to 6 B at 2.90–3.10 Å
   Ni: 0 to 2 B at 2.01–2.12 Å, 6 to 9 Ni at 2.42–2.92 Å, 3 to 4 Nd at 2.73–3.35 Å
   B: 6 Ni at 2.01–2.12 Å, 3 Nd at 2.90–3.10 Å